Crystal structures (calculated, ±5 kJ/mol per atom)

### CoPO4
Space group P1 (No. 1), 24 atoms in the conventional cell
Cell: a = 5.144 Å, b = 8.248 Å, c = 8.343 Å, α = 74.10 °, β = 88.37 °, γ = 88.38 °
Co ×1 at 0.8215 0.3805 0.1206
Co ×1 at 0.6764 0.8691 0.7839
Co ×1 at 0.2844 0.8793 0.2873
Co ×1 at 0.2012 0.3597 0.6330
P ×1 at 0.3190 0.2392 0.9969
P ×1 at 0.7065 0.2356 0.5040
P ×1 at 0.7990 0.7552 0.1546
P ×1 at 0.1800 0.7346 0.6659
O ×1 at 0.4285 0.3083 0.4771
O ×1 at 0.8576 0.3392 0.5972
O ×1 at 0.1817 0.8734 0.4991
O ×1 at 0.8407 0.2467 0.3359
O ×1 at 0.2833 0.1983 0.8301
O ×1 at 0.6292 0.8122 0.2835
O ×1 at 0.0800 0.7332 0.2135
O ×1 at 0.7052 0.0512 0.6031
O ×1 at 0.6008 0.2885 0.0032
O ×1 at 0.7775 0.8899 0.9858
O ×1 at 0.2925 0.5717 0.6366
O ×1 at 0.7044 0.5879 0.1340
O ×1 at 0.1358 0.3867 0.0077
O ×1 at 0.3423 0.7938 0.7893
O ×1 at 0.2514 0.0868 0.1407
O ×1 at 0.9013 0.7075 0.7356
Volume 85.0 Å³ per formula unit, formation energy -1089 kJ/mol

### LiNdP4N8
Space group Pnma (No. 62), 56 atoms in the conventional cell
Cell: a = 8.713 Å, b = 7.842 Å, c = 9.061 Å
Li ×4 at 0.5547 0.2500 0.0671
Nd ×4 at 0.9142 0.2500 0.0852
P ×8 at 0.5692 0.5628 0.1914
P ×8 at 0.7707 0.0590 0.4184
N ×8 at 0.6285 0.5582 0.3610
N ×8 at 0.6961 0.0260 0.0795
N ×8 at 0.9225 0.0669 0.3155
N ×4 at 0.6977 0.2500 0.4207
N ×4 at 0.9780 0.2500 0.6378
Volume 154.8 Å³ per formula unit, formation energy -1253 kJ/mol

### Ca2MgWO6
Space group P2_1/c (No. 14), 20 atoms in the conventional cell
Cell: a = 5.388 Å, b = 5.538 Å, c = 9.366 Å, β = 124.97 °
Ca ×4 at 0.7632 0.9497 0.2520
Mg ×2 at 0.0000 0.5000 0.5000
W ×2 at 0.5000 0.0000 0.5000
O ×4 at 0.8293 0.6955 0.0429
O ×4 at 0.2595 0.7839 0.9518
O ×4 at 0.6536 0.5270 0.2408
Volume 114.5 Å³ per formula unit, formation energy -2923 kJ/mol

### Zn5N4O14
Space group P-1 (No. 2), 23 atoms in the conventional cell
Cell: a = 5.141 Å, b = 6.771 Å, c = 8.409 Å, α = 80.86 °, β = 77.98 °, γ = 85.44 °
Zn ×1 at 0.0000 0.0000 0.0000
Zn ×2 at 0.5164 0.7014 0.9636
Zn ×2 at 0.8543 0.4829 0.1966
N ×2 at 0.0229 0.4995 0.5608
N ×2 at 0.6077 0.1397 0.6230
O ×2 at 0.9319 0.7418 0.8977
O ×2 at 0.9448 0.2954 0.9480
O ×2 at 0.5048 0.5108 0.1706
O ×2 at 0.6017 0.0010 0.1161
O ×2 at 0.4274 0.7725 0.5081
O ×2 at 0.8072 0.1063 0.6765
O ×2 at 0.6336 0.9326 0.2801
Volume 282.3 Å³ per formula unit, formation energy -1242 kJ/mol

### Nd4Pt
Space group I4_1/amd (No. 141), 20 atoms in the conventional cell, origin choice 2
Cell: a = 8.826 Å, c = 8.111 Å
Nd ×16 at 0.0000 0.4457 0.7151
Pt ×4 at 0.5000 0.7500 0.8750
Volume 158.0 Å³ per formula unit, formation energy -188 kJ/mol

### LiBiP4O12
Space group P-1 (No. 2), 36 atoms in the conventional cell
Cell: a = 6.937 Å, b = 7.029 Å, c = 10.374 Å, α = 102.12 °, β = 100.41 °, γ = 110.49 °
Li ×2 at 0.9203 0.6064 0.7257
Bi ×2 at 0.8955 0.1045 0.7495
P ×2 at 0.2545 0.3201 0.5552
P ×2 at 0.7306 0.3580 0.0237
P ×2 at 0.6303 0.2658 0.4794
P ×2 at 0.3018 0.2708 0.0563
O ×2 at 0.1843 0.1374 0.9125
O ×2 at 0.0725 0.5012 0.8608
O ×2 at 0.1878 0.2185 0.6596
O ×2 at 0.1259 0.2224 0.4074
O ×2 at 0.7383 0.1703 0.9320
O ×2 at 0.4963 0.0598 0.3749
O ×2 at 0.6587 0.4868 0.9302
O ×2 at 0.2902 0.5628 0.6013
O ×2 at 0.2127 0.2236 0.1714
O ×2 at 0.4613 0.7155 0.9090
O ×2 at 0.4966 0.3518 0.5675
O ×2 at 0.1747 0.6973 0.4124
Volume 222.5 Å³ per formula unit, formation energy -4024 kJ/mol

* * *

Crystal structures (±0.03 eV/atom)

CoP2O7
Space group P2_1/c (No. 14), 40 atoms in the conventional cell
Cell: a = 6.663 Å, b = 7.579 Å, c = 9.020 Å, β = 108.59 °
Co ×4 at 0.7209 0.2276 0.0033
P ×4 at 0.0668 0.5345 0.7066
P ×4 at 0.5319 0.9045 0.7975
O ×4 at 0.4754 0.7481 0.3863
O ×4 at 0.0992 0.5994 0.8702
O ×4 at 0.2308 0.3815 0.7016
O ×4 at 0.8499 0.0496 0.1467
O ×4 at 0.0851 0.6853 0.5968
O ×4 at 0.5201 0.4163 0.3685
O ×4 at 0.3935 0.9111 0.6245
Volume 107.9 Å³ per formula unit, formation energy -1.863 eV/atom

CoP3O9
Space group P-1 (No. 2), 26 atoms in the conventional cell
Cell: a = 6.499 Å, b = 6.769 Å, c = 7.200 Å, α = 102.96 °, β = 93.22 °, γ = 93.61 °
Co ×2 at 0.1528 0.0958 0.8622
P ×2 at 0.6647 0.5549 0.7946
P ×2 at 0.3383 0.8873 0.2040
P ×2 at 0.8571 0.7906 0.5498
O ×2 at 0.3027 0.0383 0.4011
O ×2 at 0.8796 0.7488 0.3418
O ×2 at 0.1687 0.9187 0.0630
O ×2 at 0.2538 0.4014 0.4012
O ×2 at 0.5517 0.4098 0.1855
O ×2 at 0.7113 0.3219 0.7475
O ×2 at 0.4453 0.0763 0.8368
O ×2 at 0.9475 0.1438 0.3232
O ×2 at 0.1747 0.3355 0.0490
Volume 153.6 Å³ per formula unit, formation energy -2.118 eV/atom

Co2PO5
Space group C2/c (No. 15), 32 atoms in the conventional cell
Cell: a = 7.526 Å, b = 7.534 Å, c = 6.993 Å, β = 120.33 °
Co ×4 at 0.2500 0.2500 0.5000
Co ×4 at 0.0000 0.5000 0.5000
P ×4 at 0.0000 0.1196 0.7500
O ×8 at 0.0340 0.2393 0.5944
O ×8 at 0.8117 0.0019 0.1310
O ×4 at 0.5000 0.1002 0.7500
Volume 85.6 Å³ per formula unit, formation energy -1.830 eV/atom

Co3P3O11
Space group P2_1/c (No. 14), 68 atoms in the conventional cell
Cell: a = 9.484 Å, b = 9.411 Å, c = 10.180 Å, β = 120.12 °
Co ×4 at 0.2282 0.3702 0.3708
Co ×4 at 0.4122 0.1309 0.2334
Co ×4 at 0.3938 0.8638 0.3823
P ×4 at 0.3948 0.8389 0.0656
P ×4 at 0.0888 0.0665 0.2512
P ×4 at 0.2606 0.4218 0.0717
O ×4 at 0.2652 0.7270 0.4212
O ×4 at 0.7624 0.5334 0.7997
O ×4 at 0.2411 0.4856 0.7500
O ×4 at 0.4378 0.2220 0.9146
O ×4 at 0.2662 0.2405 0.5550
O ×4 at 0.8863 0.9749 0.5848
O ×4 at 0.4144 0.0067 0.5821
O ×4 at 0.0814 0.2258 0.2355
O ×4 at 0.5981 0.2755 0.2915
O ×4 at 0.0607 0.0146 0.8605
O ×4 at 0.3885 0.4986 0.5627
Volume 196.5 Å³ per formula unit, formation energy -2.035 eV/atom

CoPO4
Space group Cc (No. 9), 24 atoms in the conventional cell
Cell: a = 8.423 Å, b = 5.212 Å, c = 8.716 Å, β = 108.38 °
Co ×4 at 0.0038 0.7139 0.2545
P ×4 at 0.1242 0.7960 0.6252
O ×4 at 0.0609 0.6183 0.7335
O ×4 at 0.9959 0.7998 0.4556
O ×4 at 0.6475 0.4353 0.2003
O ×4 at 0.7934 0.7914 0.1128
Volume 90.8 Å³ per formula unit, formation energy -1.882 eV/atom

Co2P5O15
Space group Pc (No. 7), 44 atoms in the conventional cell
Cell: a = 5.208 Å, b = 7.913 Å, c = 13.211 Å, β = 106.89 °
Co ×2 at 0.0708 0.2886 0.9704
Co ×2 at 0.9244 0.7062 0.0283
P ×2 at 0.5063 0.4784 0.8568
P ×2 at 0.3572 0.8251 0.8924
P ×2 at 0.6474 0.8274 0.6072
P ×2 at 0.4881 0.5105 0.1379
P ×2 at 0.0013 0.9259 0.2521
O ×2 at 0.7997 0.4911 0.9178
O ×2 at 0.3771 0.3438 0.3255
O ×2 at 0.6514 0.6586 0.6746
O ×2 at 0.1971 0.4708 0.0830
O ×2 at 0.3366 0.6264 0.4040
O ×2 at 0.0650 0.1784 0.6703
O ×2 at 0.6340 0.8761 0.9495
O ×2 at 0.7464 0.9568 0.7004
O ×2 at 0.2441 0.9469 0.7934
O ×2 at 0.3624 0.8654 0.5490
O ×2 at 0.8473 0.1929 0.0475
O ×2 at 0.4984 0.5972 0.2458
O ×2 at 0.9334 0.1560 0.8434
O ×2 at 0.6244 0.3815 0.5801
O ×2 at 0.1504 0.7978 0.9463
Volume 260.5 Å³ per formula unit, formation energy -2.180 eV/atom

Co2P3O10
Space group P-1 (No. 2), 30 atoms in the conventional cell
Cell: a = 7.162 Å, b = 7.374 Å, c = 7.813 Å, α = 76.23 °, β = 74.49 °, γ = 72.73 °
Co ×2 at 0.7602 0.6133 0.0385
Co ×2 at 0.2637 0.0284 0.5487
P ×2 at 0.8607 0.9783 0.8146
P ×2 at 0.0872 0.6470 0.2569
P ×2 at 0.5290 0.6343 0.7345
O ×2 at 0.5522 0.6744 0.9071
O ×2 at 0.0429 0.5322 0.1390
O ×2 at 0.3609 0.5341 0.7644
O ×2 at 0.7901 0.8578 0.9985
O ×2 at 0.0815 0.2865 0.5973
O ×2 at 0.1613 0.8199 0.1242
O ×2 at 0.5110 0.8080 0.5861
O ×2 at 0.0773 0.8984 0.7374
O ×2 at 0.2719 0.5211 0.3383
O ×2 at 0.2792 0.9797 0.3091
Volume 187.0 Å³ per formula unit, formation energy -2.083 eV/atom

Rb4CoP6O24
Space group P-1 (No. 2), 35 atoms in the conventional cell
Cell: a = 7.829 Å, b = 8.653 Å, c = 9.605 Å, α = 64.08 °, β = 77.83 °, γ = 84.15 °
Rb ×2 at 0.7009 0.7821 0.8244
Rb ×2 at 0.3303 0.6420 0.2824
Co ×1 at 0.0000 0.0000 0.0000
P ×2 at 0.8258 0.5231 0.2184
P ×2 at 0.6132 0.2267 0.4320
P ×2 at 0.7929 0.2334 0.1381
O ×2 at 0.7484 0.3798 0.3896
O ×2 at 0.8466 0.4159 0.1123
O ×2 at 0.7255 0.1385 0.3215
O ×2 at 0.0076 0.5591 0.2217
O ×2 at 0.6139 0.1086 0.5976
O ×2 at 0.6997 0.6639 0.1593
O ×2 at 0.4535 0.3057 0.3690
O ×2 at 0.9656 0.1446 0.1054
O ×2 at 0.6601 0.2458 0.0447
O ×2 at 0.9871 0.8284 0.1947
O ×2 at 0.2191 0.9765 0.0308
O ×2 at 0.9779 0.9284 0.5171
Volume 572.1 Å³ per formula unit, formation energy -1.782 eV/atom